Crystal structures (computed, machine-learned potential, ±3 kJ/mol per atom)

Cs3Li2Br5
Space group Imm2 (No. 44), 20 atoms in the conventional cell
Cell: a = 4.318 Å, b = 24.963 Å, c = 6.036 Å
Cs ×4 at 0.0000 0.8793 0.7228
Cs ×2 at 0.0000 0.0000 0.2202
Li ×4 at 0.0000 0.7161 0.7508
Br ×2 at 0.0000 0.5000 0.2189
Br ×4 at 0.0000 0.7357 0.1618
Br ×4 at 0.0000 0.6172 0.7150
Volume 325.3 Å³ per formula unit, formation energy -1893 kJ/mol

Ba2MgCu3HoO7
Space group Cm (No. 8), 28 atoms in the conventional cell
Cell: a = 28.299 Å, b = 3.783 Å, c = 3.861 Å, β = 95.49 °
Ba ×2 at 0.9242 0.0000 0.9223
Ba ×2 at 0.1794 0.0000 0.0959
Ho ×2 at 0.0516 0.0000 0.0065
Mg ×2 at 0.8396 0.5000 0.4718
Cu ×2 at 0.9936 0.5000 0.4657
Cu ×2 at 0.1091 0.5000 0.5472
Cu ×2 at 0.2622 0.5000 0.6237
O ×2 at 0.8260 0.0000 0.6022
O ×2 at 0.0024 0.0000 0.4724
O ×2 at 0.1022 0.0000 0.5423
O ×2 at 0.0014 0.5000 0.9710
O ×2 at 0.1027 0.5000 0.0428
O ×2 at 0.9043 0.5000 0.3844
O ×2 at 0.1985 0.5000 0.6184
Volume 205.7 Å³ per formula unit, formation energy -3005 kJ/mol